# Relaxed crystal structures (calculated, from a machine-learned potential, ±3 kJ/mol per atom)

### MgV4O2F12
Space group P1 (No. 1), 19 atoms in the conventional cell
Cell: a = 5.193 Å, b = 6.527 Å, c = 8.389 Å, α = 68.97 °, β = 75.71 °, γ = 80.58 °
Mg ×1 at 0.9281 0.2927 0.1258
V ×1 at 0.2916 0.2437 0.7996
V ×1 at 0.7745 0.5474 0.6693
V ×1 at 0.6943 0.7435 0.2000
V ×1 at 0.1918 0.4715 0.3404
O ×1 at 0.9614 0.4006 0.8395
O ×1 at 0.8541 0.5796 0.4410
F ×1 at 0.6201 0.8396 0.9896
F ×1 at 0.4099 0.5624 0.7388
F ×1 at 0.8300 0.8147 0.6435
F ×1 at 0.6649 0.2351 0.7262
F ×1 at 0.2003 0.9910 0.8405
F ×1 at 0.2989 0.3265 0.5599
F ×1 at 0.7981 0.0177 0.1848
F ×1 at 0.3435 0.7341 0.3372
F ×1 at 0.0793 0.2206 0.3357
F ×1 at 0.5808 0.4407 0.2168
F ×1 at 0.0450 0.5998 0.1225
F ×1 at 0.3006 0.2180 0.0241
Volume 256.3 Å³ per formula unit, formation energy -5398 kJ/mol

### MgV2O2F4
Space group P1 (No. 1), 9 atoms in the conventional cell
Cell: a = 5.068 Å, b = 5.081 Å, c = 5.373 Å, α = 93.99 °, β = 114.69 °, γ = 117.73 °
Mg ×1 at 0.6214 0.3166 0.9013
V ×1 at 0.9944 0.9920 0.9896
V ×1 at 0.0048 0.5040 0.4970
O ×1 at 0.0435 0.3279 0.2103
O ×1 at 0.8674 0.6142 0.7466
F ×1 at 0.8423 0.7204 0.2203
F ×1 at 0.4888 0.1476 0.2142
F ×1 at 0.4889 0.8877 0.7250
F ×1 at 0.1609 0.2522 0.7457
Volume 105.1 Å³ per formula unit, formation energy -2579 kJ/mol

### MgV4O7F5
Space group P1 (No. 1), 17 atoms in the conventional cell
Cell: a = 5.011 Å, b = 5.310 Å, c = 8.855 Å, α = 106.04 °, β = 91.16 °, γ = 118.09 °
Mg ×1 at 0.6902 0.3671 0.8925
V ×1 at 0.3153 0.5221 0.7391
V ×1 at 0.5288 0.0187 0.5039
V ×1 at 0.7207 0.5204 0.2525
V ×1 at 0.0276 0.0054 0.0235
O ×1 at 0.4521 0.7259 0.6214
O ×1 at 0.5644 0.7285 0.9134
O ×1 at 0.5726 0.7357 0.3195
O ×1 at 0.4126 0.2362 0.6852
O ×1 at 0.4393 0.2448 0.0550
O ×1 at 0.9633 0.7463 0.1129
O ×1 at 0.8932 0.2277 0.5805
F ×1 at 0.0769 0.7458 0.4223
F ×1 at 0.0425 0.7025 0.8243
F ×1 at 0.9849 0.2296 0.8768
F ×1 at 0.5078 0.2381 0.3674
F ×1 at 0.9455 0.2676 0.1811
Volume 196.6 Å³ per formula unit, formation energy -4480 kJ/mol

### MgV4O5F7
Space group P1 (No. 1), 17 atoms in the conventional cell
Cell: a = 5.038 Å, b = 5.362 Å, c = 8.897 Å, α = 106.95 °, β = 90.48 °, γ = 117.05 °
Mg ×1 at 0.0551 0.1081 0.3588
V ×1 at 0.2339 0.4849 0.7407
V ×1 at 0.5300 0.9707 0.5214
V ×1 at 0.6955 0.4848 0.2323
V ×1 at 0.9535 0.9809 0.9878
O ×1 at 0.4872 0.7498 0.6217
O ×1 at 0.5950 0.7681 0.9300
O ×1 at 0.6171 0.7876 0.3252
O ×1 at 0.4341 0.2553 0.0779
O ×1 at 0.9436 0.2599 0.5636
F ×1 at 0.1027 0.7872 0.4165
F ×1 at 0.0871 0.7684 0.8251
F ×1 at 0.0136 0.2610 0.8836
F ×1 at 0.4430 0.2557 0.6829
F ×1 at 0.4917 0.2740 0.3779
F ×1 at 0.9960 0.7821 0.1364
F ×1 at 0.9458 0.2590 0.1969
Volume 201.9 Å³ per formula unit, formation energy -4726 kJ/mol

### MgV4O7F5
Space group P1 (No. 1), 17 atoms in the conventional cell
Cell: a = 5.023 Å, b = 5.322 Å, c = 7.335 Å, α = 85.50 °, β = 89.18 °, γ = 86.26 °
Mg ×1 at 0.5101 0.8972 0.2051
V ×1 at 0.4391 0.4784 0.4975
V ×1 at 0.5166 0.4795 0.9715
V ×1 at 0.0238 0.0123 0.4836
V ×1 at 0.0074 0.0057 0.9880
O ×1 at 0.6934 0.1684 0.0644
O ×1 at 0.6058 0.5030 0.7591
O ×1 at 0.4143 0.5214 0.2681
O ×1 at 0.3045 0.2029 0.5569
O ×1 at 0.2856 0.8052 0.9731
O ×1 at 0.2067 0.7034 0.5609
O ×1 at 0.1213 0.0139 0.2627
F ×1 at 0.8891 0.0052 0.7439
F ×1 at 0.8068 0.3267 0.4646
F ×1 at 0.7922 0.6967 0.0624
F ×1 at 0.6956 0.8431 0.4348
F ×1 at 0.1876 0.3119 0.9445
Volume 195.0 Å³ per formula unit, formation energy -4445 kJ/mol

### MgV6O5F19
Space group P1 (No. 1), 31 atoms in the conventional cell
Cell: a = 4.867 Å, b = 5.479 Å, c = 14.618 Å, α = 80.22 °, β = 88.67 °, γ = 88.35 °
Mg ×1 at 0.5077 0.1655 0.1646
V ×1 at 0.0436 0.0789 0.9975
V ×1 at 0.5550 0.7504 0.3369
V ×1 at 0.9759 0.6000 0.6613
V ×1 at 0.5169 0.5855 0.9794
V ×1 at 0.0240 0.2796 0.3420
V ×1 at 0.4912 0.1016 0.6631
O ×1 at 0.8019 0.3908 0.6274
O ×1 at 0.6784 0.8902 0.6277
O ×1 at 0.6885 0.8247 0.9495
O ×1 at 0.2795 0.2285 0.0409
O ×1 at 0.7891 0.5656 0.2979
F ×1 at 0.7826 0.3504 0.9528
F ×1 at 0.2778 0.4300 0.7045
F ×1 at 0.7974 0.0086 0.1010
F ×1 at 0.6531 0.7503 0.4520
F ×1 at 0.8356 0.6144 0.7704
F ×1 at 0.3701 0.8520 0.2220
F ×1 at 0.1260 0.7510 0.5596
F ×1 at 0.3359 0.5616 0.8826
F ×1 at 0.7454 0.0817 0.2903
F ×1 at 0.2486 0.9998 0.3723
F ×1 at 0.1937 0.9361 0.7033
F ×1 at 0.6272 0.4919 0.1017
F ×1 at 0.8601 0.2338 0.4465
F ×1 at 0.6313 0.1102 0.7699
F ×1 at 0.1940 0.3190 0.2264
F ×1 at 0.3630 0.2587 0.5588
F ×1 at 0.1315 0.0647 0.8812
F ×1 at 0.2102 0.7423 0.0298
F ×1 at 0.2898 0.4883 0.3760
Volume 383.9 Å³ per formula unit, formation energy -8353 kJ/mol